# SrO with oxides of the 4d metals (calculated, ±19 kJ/mol)

{"element": "Zr", "reaction": "2 ZrO2 + 3 SrO = Sr3Zr2O7", "energy per formula unit of product (kJ/mol)": "-108", "change in volume (%)": "3.3"}
{"element": "Mo", "reaction": "2 MoO2 + 3 SrO = Sr3Mo2O7", "energy per formula unit of product (kJ/mol)": "-170", "change in volume (%)": "-4.4"}
{"element": "Ru", "reaction": "2 RuO2 + 3 SrO = Sr3Ru2O7", "energy per formula unit of product (kJ/mol)": "-137", "change in volume (%)": "-5.4"}


# SrO with oxides of group 4

| element | reaction | energy per formula unit of product (kJ/mol) | change in volume (%) |
| --- | --- | --- | --- |
| Ti | 2 TiO2 + 3 SrO → Sr3Ti2O7 | -294 | -5.9 |
| Zr | 2 ZrO2 + 3 SrO → Sr3Zr2O7 | -108 | 3.3 |
| Hf | 2 HfO2 + 3 SrO → Sr3Hf2O7 | -155 | 1.5 |


# SrO with oxides of group 4 (±30 kJ/mol)

element	reaction	reaction energy per formula unit formed (kJ/mol)
Ti	3 TiO2 + 4 SrO = Sr4Ti3O10	-431
Zr	3 ZrO2 + 4 SrO = Sr4Zr3O10	-219
Hf	3 HfO2 + 4 SrO = Sr4Hf3O10	-238


# Sr3N2 with nitrides of group 13 (±0.3 eV)

element: B, Al, Ga
reaction: 2 BN + Sr3N2 → Sr3B2N4, 2 AlN + Sr3N2 → Sr3Al2N4, 2 GaN + Sr3N2 → Sr3Ga2N4
energy per formula unit of product (eV): -2.61, -1.06, -1.12
change in volume (%): 6.6, -10.3, -9.7